Crystal structures (calculated, machine-learned potential, ±1.2 kcal/mol per atom)

AlCrMo6H38O40
Space group P-1 (No. 2), 86 atoms in the conventional cell
Cell: a = 6.742 Å, b = 11.046 Å, c = 11.730 Å, α = 101.28 °, β = 97.02 °, γ = 102.44 °
Al ×1 at 0.0000 0.5000 0.5000; neighbours 6 O at 1.87 Å
Cr ×1 at 0.0000 0.0000 0.0000; neighbours 6 O at 1.96–1.98 Å
Mo ×2 at 0.6303 0.8259 0.1026; neighbours 6 O at 1.70–2.31 Å
Mo ×2 at 0.6551 0.7543 0.8202; neighbours 6 O at 1.70–2.28 Å
Mo ×2 at 0.0199 0.9318 0.7130; neighbours 6 O at 1.70–2.31 Å
H ×2 at 0.7035 0.0884 0.0849; neighbours 1 O at 0.98 Å
H ×2 at 0.9674 0.7639 0.0155; neighbours 1 O at 0.99 Å
H ×2 at 0.7187 0.0206 0.8406; neighbours 1 O at 0.98 Å
H ×2 at 0.7596 0.6252 0.4283; neighbours 1 O at 0.98 Å
H ×2 at 0.9903 0.6919 0.4209; neighbours 1 O at 1.00 Å
H ×2 at 0.0261 0.3527 0.3069; neighbours 1 O at 0.99 Å
H ×2 at 0.9225 0.4601 0.2708; neighbours 1 O at 0.98 Å
H ×2 at 0.6561 0.3417 0.4200; neighbours 1 O at 0.98 Å
H ×2 at 0.6481 0.4031 0.5547; neighbours 1 O at 0.99 Å
H ×2 at 0.0277 0.8066 0.2983; neighbours 1 O at 0.97 Å
H ×2 at 0.2422 0.8158 0.3719; neighbours 1 O at 0.97 Å
H ×2 at 0.7933 0.2840 0.8788; neighbours 1 O at 0.97 Å
H ×2 at 0.8500 0.3779 0.0035; neighbours 1 O at 0.98 Å
H ×2 at 0.9177 0.5579 0.1205; neighbours 1 O at 0.98 Å
H ×2 at 0.6900 0.5017 0.1265; neighbours 1 O at 0.97 Å
H ×2 at 0.4707 0.5699 0.2774; neighbours 1 O at 0.97 Å
H ×2 at 0.5229 0.7130 0.3520; neighbours 1 O at 0.98 Å
H ×2 at 0.5663 0.9403 0.3689; neighbours 1 O at 0.97 Å
H ×2 at 0.6167 0.9031 0.4863; neighbours 1 O at 0.97 Å
O ×2 at 0.7914 0.0316 0.1001; neighbours 1 H at 0.98 Å, 1 Cr at 1.98 Å, 2 Mo at 2.31 Å
O ×2 at 0.8615 0.8855 0.2286; neighbours 2 Mo at 1.91–1.95 Å
O ×2 at 0.4384 0.8794 0.1671; neighbours 1 Mo at 1.73 Å
O ×2 at 0.5813 0.6678 0.1018; neighbours 1 Mo at 1.70 Å
O ×2 at 0.8788 0.8196 0.9940; neighbours 1 H at 0.99 Å, 1 Cr at 1.97 Å, 2 Mo at 2.23–2.27 Å
O ×2 at 0.5103 0.8194 0.9415; neighbours 2 Mo at 1.93 Å
O ×2 at 0.6207 0.5980 0.8272; neighbours 1 Mo at 1.71 Å
O ×2 at 0.4858 0.7552 0.7001; neighbours 1 Mo at 1.70 Å
O ×2 at 0.9059 0.7708 0.7514; neighbours 2 Mo at 1.94 Å
O ×2 at 0.8119 0.9648 0.8502; neighbours 1 H at 0.98 Å, 1 Cr at 1.96 Å, 2 Mo at 2.28 Å
O ×2 at 0.8289 0.9395 0.6069; neighbours 1 Mo at 1.71 Å
O ×2 at 0.2097 0.8936 0.6412; neighbours 1 Mo at 1.70 Å
O ×2 at 0.9036 0.6380 0.4650; neighbours 2 H at 0.98–1.00 Å, 1 Al at 1.88 Å
O ×2 at 0.9868 0.4329 0.3383; neighbours 2 H at 0.98 Å, 1 Al at 1.88 Å
O ×2 at 0.7280 0.4086 0.4900; neighbours 2 H at 0.98 Å, 1 Al at 1.87 Å
O ×2 at 0.1112 0.7570 0.3332; neighbours 2 H at 0.97 Å
O ×2 at 0.9077 0.3353 0.9389; neighbours 2 H at 0.97 Å
O ×2 at 0.8250 0.4846 0.1371; neighbours 2 H at 0.97 Å
O ×2 at 0.5189 0.6247 0.3558; neighbours 2 H at 0.97 Å
O ×2 at 0.5236 0.8747 0.4108; neighbours 2 H at 0.97 Å
Volume 824.2 Å³ per formula unit, formation energy -2901 kcal/mol

---

In5Bi3S12
Space group P-1 (No. 2), 40 atoms in the conventional cell
Cell: a = 3.850 Å, b = 14.290 Å, c = 16.564 Å, α = 89.63 °, β = 83.41 °, γ = 89.99 °
In ×1 at 0.0000 0.0000 0.0000; neighbours 6 S at 2.60–2.64 Å
In ×1 at 0.0000 0.5000 0.0000; neighbours 6 S at 2.50–2.70 Å
In ×2 at 0.7851 0.5836 0.4354; neighbours 6 S at 2.52–2.66 Å
In ×2 at 0.5991 0.4954 0.8044; neighbours 6 S at 2.55–2.66 Å
In ×2 at 0.3273 0.7802 0.3476; neighbours 6 S at 2.52–2.79 Å
In ×2 at 0.0755 0.7210 0.8577; neighbours 6 S at 2.48–2.81 Å
Bi ×2 at 0.8690 0.0142 0.2693; neighbours 8 S at 2.61–3.36 Å
Bi ×2 at 0.6815 0.7318 0.6418; neighbours 8 S at 2.63–3.27 Å
Bi ×2 at 0.4458 0.7879 0.1050; neighbours 7 S at 2.63–3.34 Å
S ×2 at 0.0074 0.8190 0.9868; neighbours 2 In at 2.55–2.60 Å, 2 Bi at 2.76–2.78 Å
S ×2 at 0.9403 0.5992 0.1247; neighbours 3 In at 2.50–2.63 Å, 2 Bi at 3.32–3.34 Å
S ×2 at 0.8890 0.8174 0.2297; neighbours 2 In at 2.77–2.79 Å, 3 Bi at 2.83–2.89 Å
S ×2 at 0.7793 0.7638 0.4451; neighbours 3 In at 2.52–2.58 Å, 1 Bi at 3.27 Å
S ×2 at 0.6074 0.8128 0.7920; neighbours 2 In at 2.56 Å, 3 Bi at 2.74–3.30 Å
S ×2 at 0.5347 0.6072 0.9329; neighbours 5 In at 2.66–2.81 Å
S ×2 at 0.4491 0.9719 0.1066; neighbours 2 In at 2.63 Å, 3 Bi at 2.63–3.36 Å
S ×2 at 0.3401 0.6017 0.3250; neighbours 4 In at 2.55–2.66 Å
S ×2 at 0.1971 0.8514 0.6097; neighbours 3 Bi at 2.63–2.77 Å
S ×2 at 0.1275 0.6026 0.7479; neighbours 3 In at 2.48–2.63 Å, 2 Bi at 3.18 Å
S ×2 at 0.2308 0.5912 0.5449; neighbours 3 In at 2.52–2.64 Å, 2 Bi at 3.21 Å
S ×2 at 0.3211 0.9599 0.3662; neighbours 1 In at 2.59 Å, 2 Bi at 2.61 Å
Volume 452.7 Å³ per formula unit, formation energy -265 kcal/mol

---

SmRh3B2
Space group P6/mmm (No. 191), 6 atoms in the conventional cell
Cell: a = 5.416 Å, c = 3.089 Å
Sm ×1 at 0.0000 0.0000 0.0000; neighbours 2 Sm at 3.09 Å, 12 Rh at 3.12 Å, 6 B at 3.13 Å
B ×2 at 0.3333 0.6667 0.0000; neighbours 6 Rh at 2.20 Å, 3 Sm at 3.13 Å
Rh ×3 at 0.5000 0.0000 0.5000; neighbours 4 B at 2.20 Å, 6 Rh at 2.71–3.09 Å, 4 Sm at 3.12 Å
Volume 78.4 Å³ per formula unit, formation energy -97 kcal/mol

---

LiTiTe2
Space group P-3m1 (No. 164), 4 atoms in the conventional cell
Cell: a = 3.904 Å, c = 6.895 Å
Li ×1 at 0.0000 0.0000 0.5000; neighbours 6 Te at 2.87 Å, 2 Ti at 3.45 Å
Ti ×1 at 0.0000 0.0000 0.0000; neighbours 6 Te at 2.80 Å, 2 Li at 3.45 Å, 6 Ti at 3.90 Å
Te ×2 at 0.3333 0.6667 0.2415; neighbours 3 Ti at 2.80 Å, 3 Li at 2.87 Å
Volume 91.0 Å³ per formula unit, formation energy -89 kcal/mol